Crystal structure (calculated, from a machine-learned potential, ±0.03 eV/atom)

### Co2Ge3Se3
Space group R-3 (No. 148), 96 atoms in the conventional cell
Cell: a = 11.676 Å, c = 14.331 Å
Co ×6 at 0.3333 0.6667 0.9165; neighbours 3 Ge at 2.32 Å, 3 Se at 2.35 Å
Co ×18 at 0.1662 0.3324 0.0854; neighbours 3 Ge at 2.31–2.32 Å, 3 Se at 2.35–2.38 Å
Ge ×18 at 0.9383 0.3919 0.3908; neighbours 2 Co at 2.31 Å, 2 Se at 2.51–2.67 Å
Ge ×18 at 0.5018 0.8298 0.3272; neighbours 2 Co at 2.31–2.32 Å, 2 Se at 2.50–2.68 Å
Se ×18 at 0.1520 0.5044 0.5006; neighbours 2 Co at 2.35–2.38 Å, 2 Ge at 2.51–2.67 Å
Se ×18 at 0.0533 0.6006 0.1000; neighbours 2 Co at 2.35 Å, 2 Ge at 2.50–2.68 Å
Volume 141.0 Å³ per formula unit, formation energy -0.407 eV/atom
Same arrangement of atoms: Rh2Ge3Se3, Ir2Sn3Te3, Ir2Ge3Se3, Co2Ge3S3